# Reaction energies between solids at 0 K (computed)

CeO2 + 9 ZrO2 -> CeZr9O20   98 ± 50 kJ/mol
2 FeS + La2S3 -> La2Fe2S5   0 ± 20 kJ/mol
5 AuF3 + 2 DyF3 -> Dy2Au5F21   -105 ± 20 kJ/mol
3 ZrO2 + 2 Y2O3 -> Y4Zr3O12   -64 ± 30 kJ/mol